Relaxed crystal structures (computed, ±1.2 kcal/mol per atom)

### Sr16Cu8BC7O40
Space group P1 (No. 1), 72 atoms in the conventional cell
Cell: a = 9.222 Å, b = 9.223 Å, c = 10.950 Å, α = 90.06 °, β = 90.08 °, γ = 107.18 °
Sr: neighbours 8 to 12 O at 2.45–3.35 Å
Cu: neighbours 4 O at 1.93–1.96 Å
B: neighbours 3 O at 1.38 Å
C: neighbours 3 O at 1.28–1.30 Å
O: neighbours 0 to 2 Cu at 1.93–1.96 Å, 3 to 4 Sr at 2.45–3.35 Å, 0 to 1 C at 1.28–1.30 Å, 0 to 1 B at 1.38 Å
Volume 889.7 Å³ per formula unit, formation energy -3855 kcal/mol

---

### Dy5B2C5
Space group P4/ncc (No. 130), 48 atoms in the conventional cell, origin choice 2
Cell: a = 8.088 Å, c = 10.690 Å
Dy ×4 at 0.2500 0.2500 0.6407; neighbours 6 C at 2.58–2.76 Å, 4 B at 3.28 Å, 12 Dy at 3.56–3.73 Å
Dy ×16 at 0.0371 0.6554 0.6013; neighbours 5 C at 2.42–2.68 Å, 3 B at 2.61–3.40 Å, 11 Dy at 3.37–4.74 Å
B ×8 at 0.0955 0.5955 0.2500; neighbours 2 C at 1.46 Å, 8 Dy at 2.61–3.40 Å
C ×4 at 0.7500 0.7500 0.6013; neighbours 6 Dy at 2.44–2.76 Å
C ×16 at 0.0520 0.6501 0.3756; neighbours 1 B at 1.46 Å, 5 Dy at 2.42–2.68 Å
Volume 174.8 Å³ per formula unit, formation energy -161 kcal/mol

---

### DyB2C2
Space group P4_2/mmc (No. 131), 10 atoms in the conventional cell
Cell: a = 3.782 Å, c = 7.100 Å
Dy ×2 at 0.5000 0.5000 0.7500; neighbours 8 C at 2.69 Å, 8 B at 2.72 Å, 6 Dy at 3.55–3.78 Å
B ×4 at 0.2853 0.0000 0.5000; neighbours 2 C at 1.60 Å, 1 B at 1.62 Å, 4 Dy at 2.72 Å
C ×4 at 0.0000 0.3126 0.5000; neighbours 1 C at 1.42 Å, 2 B at 1.60 Å, 4 Dy at 2.69 Å
Volume 50.8 Å³ per formula unit, formation energy -43 kcal/mol

---

### DyBC
Space group C2/m (No. 12), 12 atoms in the conventional cell
Cell: a = 12.587 Å, b = 3.570 Å, c = 3.577 Å, β = 93.27 °
Dy ×4 at 0.3523 0.0000 0.2822; neighbours 5 C at 2.38–2.55 Å, 6 B at 2.73–3.10 Å, 10 Dy at 3.56–4.33 Å
B ×4 at 0.4510 0.5000 0.8387; neighbours 1 C at 1.44 Å, 1 B at 1.64 Å, 6 Dy at 2.73–3.10 Å
C ×4 at 0.6632 0.5000 0.2274; neighbours 1 B at 1.44 Å, 5 Dy at 2.38–2.55 Å
Volume 40.1 Å³ per formula unit, formation energy -38 kcal/mol

* * *

DyNi2B2C
Space group I4/mmm (No. 139), 12 atoms in the conventional cell
Cell: a = 3.516 Å, c = 10.436 Å
Dy ×2; neighbours 4 C at 2.49 Å, 8 B at 2.90 Å, 8 Ni at 3.15 Å, 4 Dy at 3.52 Å
Ni ×4; neighbours 4 B at 2.09 Å, 4 Ni at 2.49 Å, 4 Dy at 3.15 Å
B ×4; neighbours 1 C at 1.48 Å, 4 Ni at 2.09 Å, 4 Dy at 2.90 Å
C ×2; neighbours 2 B at 1.48 Å, 4 Dy at 2.49 Å
Volume 64.5 Å³ per formula unit, formation energy -74 kcal/mol

---

ErB2C2
Space group P4/mbm (No. 127), 10 atoms in the conventional cell
Cell: a = 5.315 Å, c = 3.468 Å
Er ×2; neighbours 8 C at 2.64 Å, 8 B at 2.70 Å, 6 Er at 3.47–3.76 Å
B ×4; neighbours 3 C at 1.51–1.59 Å, 4 Er at 2.70 Å
C ×4; neighbours 3 B at 1.51–1.59 Å, 4 Er at 2.64 Å
Volume 49.0 Å³ per formula unit, formation energy -63 kcal/mol

---

Er4LuNi10B10C5
Space group C2/m (No. 12), 60 atoms in the conventional cell
Cell: a = 14.816 Å, b = 3.480 Å, c = 12.608 Å, β = 101.71 °
Er ×4; neighbours 4 C at 2.46 Å, 8 B at 2.87 Å, 8 Ni at 3.15 Å, 4 Er at 3.48 Å
Er ×4; neighbours 4 C at 2.46 Å, 8 B at 2.87 Å, 8 Ni at 3.15 Å, 1 Lu at 3.47 Å, 3 Er at 3.48 Å
Lu ×2; neighbours 4 C at 2.44 Å, 8 B at 2.87 Å, 8 Ni at 3.15 Å, 2 Er at 3.47 Å, 2 Lu at 3.48 Å
Ni ×4; neighbours 4 B at 2.08 Å, 4 Ni at 2.46 Å, 4 Er at 3.15 Å
Ni ×4; neighbours 4 B at 2.08 Å, 4 Ni at 2.46 Å, 4 Er at 3.15 Å
Ni ×4; neighbours 4 B at 2.08 Å, 4 Ni at 2.46 Å, 2 Er at 3.15 Å, 2 Lu at 3.16 Å
Ni ×4; neighbours 4 B at 2.08 Å, 4 Ni at 2.46 Å, 3 Er at 3.15 Å, 1 Lu at 3.15 Å
Ni ×4; neighbours 4 B at 2.08 Å, 4 Ni at 2.46 Å, 1 Lu at 3.15 Å, 3 Er at 3.15 Å
B ×4; neighbours 1 C at 1.48 Å, 4 Ni at 2.08 Å, 4 Er at 2.87 Å
B ×4; neighbours 1 C at 1.48 Å, 4 Ni at 2.08 Å, 2 Lu at 2.87 Å, 2 Er at 2.87 Å
B ×4; neighbours 1 C at 1.48 Å, 4 Ni at 2.08 Å, 2 Er at 2.87 Å, 2 Lu at 2.87 Å
B ×4; neighbours 1 C at 1.48 Å, 4 Ni at 2.08 Å, 4 Er at 2.87 Å
B ×4; neighbours 1 C at 1.48 Å, 4 Ni at 2.08 Å, 4 Er at 2.87 Å
C ×4; neighbours 2 B at 1.48 Å, 4 Er at 2.46 Å
C ×4; neighbours 2 B at 1.48 Å, 2 Lu at 2.44 Å, 2 Er at 2.47 Å
C ×2; neighbours 2 B at 1.48 Å, 4 Er at 2.46 Å
Volume 318.3 Å³ per formula unit, formation energy -373 kcal/mol